Polymorphs of Sr4MnN4 (computed, ±6 kJ/mol)

1) Pnma, 173.3 Å³ per formula unit, relative energy 0.0 kJ/mol
   Sr: 4 to 6 N at 2.42–3.34 Å
   Mn: 3 N at 1.69–1.81 Å
   N: 0 to 1 Mn at 1.69–1.81 Å, 5 Sr at 2.42–3.34 Å

2) P-1, 171.0 Å³ per formula unit, relative energy 54.4 kJ/mol
   Sr: 4 to 6 N at 2.41–3.30 Å
   Mn: 4 N at 1.79–1.83 Å
   N: 1 Mn at 1.79–1.83 Å, 4 to 5 Sr at 2.41–3.30 Å


Reaction energies between solids at 0 K

Sr3N2 + 2 NdF3 -> 3 SrF2 + 2 NdN
Formation energies (eV): Sr3N2 −2.9639; NdF3 −17.6104; SrF2 −12.7675; NdN −3.1589.
ΔE = 3×(−12.7675) + 2×(−3.1589) − 1×(−2.9639) − 2×(−17.6104) ≈ −6.44 ± 0.4 eV

4 AgI + HfF4 -> 4 AgF + HfI4
Formation energies (eV): AgI −0.65; HfF4 −20.12; AgF −2.12; HfI4 −5.14.
ΔE = 4×(−2.12) + 1×(−5.14) − 4×(−0.65) − 1×(−20.12) = 9.10 ± 0.09 eV

Nd2Se3 + 2 GdN -> 2 NdN + Gd2Se3
Formation energies (eV): Nd2Se3 −11.027; GdN −3.496; NdN −3.159; Gd2Se3 −10.823.
ΔE = 2×(−3.159) + 1×(−10.823) − 1×(−11.027) − 2×(−3.496) ≈ 0.88 ± 0.3 eV

3 K2O + 2 YI3 -> 6 KI + Y2O3
Formation energies (eV): K2O −3.628; YI3 −6.544; KI −3.407; Y2O3 −19.940.
ΔE = 6×(−3.407) + 1×(−19.940) − 3×(−3.628) − 2×(−6.544) ≈ −16.41 ± 0.3 eV


Sr3N2 + 3 CdS = 3 SrS + Cd3N2   -4.78 ± 0.4 eV
Na2O + ZnI2 = 2 NaI + ZnO   -3.12 ± 0.1 eV
3 BeSe + 2 NdF3 = 3 BeF2 + Nd2Se3   -1.67 ± 0.4 eV
3 Li2O + 2 AlI3 = 6 LiI + Al2O3   -9.42 ± 0.3 eV
2 BeBr2 + HfF4 = 2 BeF2 + HfBr4   -1.34 ± 0.08 eV
3 AgF + GaBr3 = 3 AgBr + GaF3   -4.47 ± 0.07 eV


Lowest-energy products of mixtures of solids, 0 K

2 Sr3N2 + Si3N4 = Sr5Si2N6 + SrSiN2
Formation energies (kcal/mol): Sr3N2 -68; Si3N4 -202; Sr5Si2N6 -341; SrSiN2 -124.
ΔE = 1×(-341) + 1×(-124) − 2×(-68) − 1×(-202) = -127 ± 13 kcal/mol

BaS + Ce: no products of lower energy found

HCl + TlCl3: no products of lower energy found

SiO2 + Tl: no products of lower energy found

2 CsI + 6 PtI2 = 2 Pt + Pt3I8 + Cs2PtI6
Formation energies (kcal/mol): CsI -83; PtI2 -8; Pt 0; Pt3I8 -33; Cs2PtI6 -199.
ΔE = 2×(0) + 1×(-33) + 1×(-199) − 2×(-83) − 6×(-8) = -18 ± 10 kcal/mol

3 GeS2 + 11 Ni = Ni5Ge3 + 6 NiS
Formation energies (kcal/mol): GeS2 -30.5; Ni 0.0; Ni5Ge3 -66.2; NiS -21.9.
ΔE = 1×(-66.2) + 6×(-21.9) − 3×(-30.5) − 11×(0.0) ≈ -106 ± 16 kcal/mol

3 CeO2 + 4 Sc = 3 Ce + 2 Sc2O3
Formation energies (kcal/mol): CeO2 -263.7; Sc 0.0; Ce 0.0; Sc2O3 -459.5.
ΔE = 3×(0.0) + 2×(-459.5) − 3×(-263.7) − 4×(0.0) ≈ -128 ± 6 kcal/mol

3 NbF5 + 5 La = 3 Nb + 5 LaF3
Formation energies (kcal/mol): NbF5 -437; La 0; Nb 0; LaF3 -412.
ΔE = 3×(0) + 5×(-412) − 3×(-437) − 5×(0) = -749 ± 10 kcal/mol


Reaction energies between solids at 0 K

2 Sr3N2 + 3 ZrF4 → 6 SrF2 + Zr3N4   -2200 ± 80 kJ/mol
4 Na3N + 3 ZrS2 → 6 Na2S + Zr3N4   -2170 ± 80 kJ/mol
Sr3N2 + Nd2Se3 → 3 SrSe + 2 NdN   -638 ± 30 kJ/mol


Lowest-energy products of mixtures of solids, 0 K

Sr3N2 + 2 Pm ⟶ 3 Sr + 2 PmN   -3.64 ± 0.6 eV
4 MoCl6 + 6 Ti ⟶ Mo + 3 MoCl2 + 6 TiCl3   -32.90 ± 0.7 eV
DyF3 + PbF4: no products of lower energy found
USe3 + PdSe2: no products of lower energy found
2 YBr3 + 3 Eu ⟶ 2 Y + 3 EuBr2   -4.46 ± 0.2 eV
Lu2O3 + Zr: no products of lower energy found